Relaxed crystal structures (calculated, ±0.05 eV per atom)

BaMg2As2
Space group P-3m1 (No. 164), 5 atoms in the conventional cell
Cell: a = 4.459 Å, c = 7.689 Å
Ba ×1 at 0.0000 0.0000 0.0000; neighbours 6 As at 3.32 Å, 6 Mg at 3.87 Å, 6 Ba at 4.46 Å
Mg ×2 at 0.6667 0.3333 0.3765; neighbours 4 As at 2.70 Å, 3 Mg at 3.20 Å, 3 Ba at 3.87 Å
As ×2 at 0.6667 0.3333 0.7275; neighbours 4 Mg at 2.70 Å, 3 Ba at 3.32 Å
Volume 132.4 Å³ per formula unit, formation energy -5.73 eV per formula unit
Same arrangement of atoms: SrMg2Bi2, BaMg2Sb2, SrMn2P2, Mg2EuAs2

Li4V2SiP2O12
Space group Cc (No. 9), 84 atoms in the conventional cell
Cell: a = 14.213 Å, b = 8.831 Å, c = 8.489 Å, β = 122.61 °
Li ×4 at 0.7136 0.5187 0.6098; neighbours 3 O at 1.92–2.04 Å
Li ×4 at 0.2037 0.7303 0.4149; neighbours 4 O at 1.91–2.39 Å
Li ×4 at 0.9041 0.6718 0.2250; neighbours 4 O at 1.99–2.11 Å
Li ×4 at 0.3065 0.5426 0.8547; neighbours 4 O at 2.02–2.16 Å
V ×4 at 0.8934 0.7457 0.8628; neighbours 6 O at 1.90–2.10 Å
V ×4 at 0.1188 0.7480 0.6518; neighbours 6 O at 1.91–2.07 Å
Si ×4 at 0.8596 0.4074 0.9768; neighbours 4 O at 1.61–1.64 Å
P ×4 at 0.0041 0.9626 0.2625; neighbours 4 O at 1.51–1.54 Å
P ×4 at 0.1575 0.4082 0.5368; neighbours 4 O at 1.50–1.56 Å
O ×4 at 0.0643 0.0697 0.2072; neighbours 1 P at 1.51 Å, 1 V at 1.95 Å
O ×4 at 0.7703 0.3424 0.7661; neighbours 1 Si at 1.64 Å, 2 Li at 1.92–2.11 Å, 1 V at 2.01 Å
O ×4 at 0.8446 0.5914 0.9689; neighbours 1 Si at 1.64 Å, 1 V at 1.95 Å, 2 Li at 1.99–2.39 Å
O ×4 at 0.9746 0.3434 0.0075; neighbours 1 Si at 1.61 Å, 1 V at 1.91 Å, 1 Li at 2.05 Å
O ×4 at 0.8343 0.3596 0.1337; neighbours 1 Si at 1.61 Å, 1 V at 1.90 Å, 1 Li at 1.94 Å
O ×4 at 0.9231 0.8547 0.1056; neighbours 1 P at 1.53 Å, 1 Li at 2.00 Å, 1 V at 2.10 Å
O ×4 at 0.0972 0.8677 0.4248; neighbours 1 P at 1.54 Å, 2 Li at 1.98–2.04 Å, 1 V at 2.07 Å
O ×4 at 0.1912 0.3679 0.3987; neighbours 1 P at 1.53 Å, 1 Li at 2.03 Å, 1 V at 2.04 Å
O ×4 at 0.0417 0.3554 0.4696; neighbours 1 P at 1.50 Å, 1 V at 2.00 Å
O ×4 at 0.1776 0.5821 0.5657; neighbours 1 P at 1.56 Å, 2 Li at 2.00–2.16 Å, 1 V at 2.01 Å
O ×4 at 0.2360 0.3409 0.7365; neighbours 1 P at 1.56 Å, 2 Li at 1.91–2.02 Å, 1 V at 2.07 Å
O ×4 at 0.4339 0.5480 0.3205; neighbours 1 P at 1.53 Å, 1 V at 2.00 Å, 1 Li at 2.14 Å
Volume 224.4 Å³ per formula unit, formation energy -55.65 eV per formula unit

Ba2Ni2ClF7
Space group P2_1/m (No. 11), 24 atoms in the conventional cell
Cell: a = 7.574 Å, b = 5.751 Å, c = 8.777 Å, β = 106.79 °
Ba ×2 at 0.6699 0.2500 0.4120; neighbours 6 F at 2.62–2.66 Å, 3 Cl at 3.25 Å
Ba ×2 at 0.7051 0.2500 0.9280; neighbours 12 F at 2.71–3.04 Å
Ni ×2 at 0.1741 0.2500 0.2657; neighbours 5 F at 1.98–2.00 Å, 1 Cl at 2.49 Å
Ni ×2 at 0.8150 0.7500 0.1732; neighbours 5 F at 1.96–2.01 Å, 1 Cl at 2.50 Å
Cl ×2 at 0.8815 0.7500 0.4687; neighbours 2 Ni at 2.49 Å, 3 Ba at 3.25 Å
F ×4 at 0.6274 0.9911 0.1587; neighbours 1 Ni at 1.96 Å, 3 Ba at 2.62–2.78 Å
F ×2 at 0.7508 0.7500 0.9350; neighbours 2 Ni at 2.00 Å, 2 Ba at 2.89 Å
F ×4 at 0.9940 0.0020 0.1721; neighbours 2 Ni at 1.98 Å, 2 Ba at 2.95–3.04 Å
F ×4 at 0.3603 0.4965 0.3446; neighbours 1 Ni at 1.98 Å, 3 Ba at 2.65–2.72 Å
Volume 183.0 Å³ per formula unit, formation energy -37.41 eV per formula unit

Na2YInSiS2O12
Space group P1 (No. 1), 114 atoms in the conventional cell
Cell: a = 8.964 Å, b = 8.976 Å, c = 22.542 Å, α = 90.35 °, β = 90.20 °, γ = 119.59 °
Na: neighbours 5 to 8 O at 2.27–3.02 Å
Y: neighbours 6 to 7 O at 2.11–2.68 Å
In: neighbours 6 O at 1.99–2.48 Å
Si: neighbours 4 O at 1.61–1.67 Å
S: neighbours 4 O at 1.44–1.51 Å
O: neighbours 0 to 1 S at 1.44–1.51 Å, 0 to 2 Y at 2.11–2.68 Å, 0 to 2 Na at 2.27–3.02 Å, 0 to 1 Si at 1.61–1.67 Å, 0 to 1 In at 1.99–2.48 Å
Volume 262.9 Å³ per formula unit, formation energy -44.73 eV per formula unit

KLaHf4O12
Space group Amm2 (No. 38), 36 atoms in the conventional cell
Cell: a = 8.376 Å, b = 8.433 Å, c = 7.796 Å
K ×2 at 0.0000 0.0000 0.9823; neighbours 12 O at 2.68–3.46 Å
La ×2 at 0.5000 0.0000 0.5308; neighbours 12 O at 2.49–3.28 Å
Hf ×8 at 0.7651 0.2297 0.2510; neighbours 6 O at 1.96–2.31 Å
O ×8 at 0.7094 0.7913 0.5039; neighbours 2 Hf at 2.03–2.05 Å, 1 La at 2.49 Å, 1 K at 3.46 Å
O ×4 at 0.7566 0.0000 0.2126; neighbours 2 Hf at 1.96 Å, 1 K at 2.72 Å, 1 La at 3.28 Å
O ×4 at 0.7254 0.0000 0.7683; neighbours 2 Hf at 2.31 Å, 1 La at 2.64 Å, 1 K at 2.84 Å
O ×4 at 0.0000 0.7625 0.7536; neighbours 2 Hf at 1.99 Å, 2 K at 2.68–3.06 Å
O ×4 at 0.5000 0.2446 0.2549; neighbours 2 Hf at 2.22 Å, 2 La at 2.77–2.98 Å
Volume 275.3 Å³ per formula unit, formation energy -52.32 eV per formula unit

TlBrO4
Space group Pnma (No. 62), 24 atoms in the conventional cell
Cell: a = 9.138 Å, b = 5.998 Å, c = 7.582 Å
Tl ×4 at 0.6749 0.7500 0.3324; neighbours 8 O at 2.91–3.12 Å
Br ×4 at 0.5755 0.7500 0.8150; neighbours 4 O at 1.61 Å
O ×8 at 0.4166 0.0313 0.3103; neighbours 1 Br at 1.62 Å, 3 Tl at 2.91–3.12 Å
O ×4 at 0.2150 0.7500 0.5539; neighbours 1 Br at 1.62 Å, 1 Tl at 2.95 Å
O ×4 at 0.9249 0.7500 0.5745; neighbours 1 Br at 1.61 Å, 1 Tl at 2.93 Å
Volume 103.9 Å³ per formula unit, formation energy -0.28 eV per formula unit